## Relaxed crystal structures (calculated, ±5 kJ/mol per atom)

Tm2Mo3Si4
Space group P2_1/c (No. 14), 18 atoms in the conventional cell
Cell: a = 6.791 Å, b = 6.830 Å, c = 6.662 Å, β = 109.10 °
Tm ×4 at 0.6900 0.6696 0.0610
Si ×4 at 0.5884 0.4575 0.3660
Si ×4 at 0.0016 0.8686 0.3706
Mo ×2 at 0.0000 0.5000 0.5000
Mo ×4 at 0.7481 0.1649 0.2489
Volume 146.0 Å³ per formula unit, formation energy −605 kJ/mol

V3Mo3Si2
Space group R32 (No. 155), 24 atoms in the conventional cell
Cell: a = 6.765 Å, c = 8.283 Å
V ×9 at 0.7488 0.7488 0.0000
Si ×6 at 0.3333 0.6667 0.9114
Mo ×9 at 0.5830 0.9163 0.1667
Volume 109.4 Å³ per formula unit, formation energy −353 kJ/mol

Mo3W2Si3
Space group Ibam (No. 72), 32 atoms in the conventional cell
Cell: a = 9.608 Å, b = 9.618 Å, c = 4.908 Å
Si ×4 at 0.0000 0.5000 0.2500
Si ×8 at 0.1657 0.1682 0.0000
Mo ×8 at 0.0776 0.2768 0.5000
Mo ×4 at 0.0000 0.0000 0.7500
W ×8 at 0.7239 0.0753 0.0000
Volume 113.4 Å³ per formula unit, formation energy −219 kJ/mol

MoWSi4
Space group P4/mmm (No. 123), 6 atoms in the conventional cell
Cell: a = 3.200 Å, c = 7.820 Å
Si ×2 at 0.5000 0.5000 0.1645
Si ×2 at 0.0000 0.0000 0.6655
Mo ×1 at 0.0000 0.0000 0.0000
W ×1 at 0.5000 0.5000 0.5000
Volume 80.1 Å³ per formula unit, formation energy −219 kJ/mol